Polymorphs of Rb3SmF6 (calculated, ±7 meV/atom)

A) Fm-3m, 224.2 Å³ per formula unit, energy above the lowest 0 meV/atom; a = 9.643 Å
   Rb (0.750, 0.750, 0.250): 12 F at 3.42 Å
   Rb (0.500, 0.000, 0.000): 6 F at 2.61 Å
   Sm (0.500, 0.000, 0.500): 6 F at 2.21 Å
   F (0.230, 0.000, 0.000): 1 Sm at 2.21 Å, 5 Rb at 2.61–3.42 Å

B) I4/mmm, 243.2 Å³ per formula unit, energy above the lowest 41 meV/atom; a = 7.113 Å, c = 9.614 Å
   Rb (0.000, 0.500, 0.250): 8 F at 2.76–3.56 Å
   Rb (0.500, 0.500, 0.000): 2 F at 2.55 Å
   Sm (0.500, 0.500, 0.500): 6 F at 2.21–2.25 Å
   F (0.311, 0.000, 0.000): 1 Sm at 2.21 Å, 2 Rb at 2.76 Å
   F (0.000, 0.000, 0.235): 1 Sm at 2.25 Å, 5 Rb at 2.55–3.56 Å